Relaxed crystal structure (computed, ±3 kJ/mol per atom)

### CaMn6O5F7
Space group P1 (No. 1), 19 atoms in the conventional cell
Cell: a = 5.830 Å, b = 6.472 Å, c = 7.067 Å, α = 73.12 °, β = 73.14 °, γ = 86.57 °
Ca ×1 at 0.2948 0.7990 0.7078
Mn ×1 at 0.7379 0.5872 0.8612
Mn ×1 at 0.3453 0.3150 0.6781
Mn ×1 at 0.7825 0.6044 0.3291
Mn ×1 at 0.3029 0.3182 0.1725
Mn ×1 at 0.9257 0.0629 0.5083
Mn ×1 at 0.9472 0.0462 0.9953
O ×1 at 0.5595 0.5375 0.6372
O ×1 at 0.1791 0.2760 0.9582
O ×1 at 0.0896 0.1188 0.7145
O ×1 at 0.8804 0.7652 0.0052
O ×1 at 0.0093 0.3630 0.3190
F ×1 at 0.0118 0.6865 0.6035
F ×1 at 0.2959 0.0078 0.3644
F ×1 at 0.8327 0.9467 0.2935
F ×1 at 0.4569 0.3868 0.3754
F ×1 at 0.5755 0.0393 0.6853
F ×1 at 0.3903 0.6437 0.0086
F ×1 at 0.6429 0.2666 0.0238
Volume 244.1 Å³ per formula unit, formation energy -4706 kJ/mol